# Relaxed crystal structure (calculated, machine-learned potential, ±3 kJ/mol per atom)

### K8PO3
Space group P4/mmm (No. 123), 12 atoms in the conventional cell
Cell: a = 6.737 Å, c = 6.663 Å
K ×8 at 0.2332 0.2332 0.7369; neighbours 3 O at 2.83–2.86 Å, 1 P at 3.09 Å
P ×1 at 0.5000 0.5000 0.0000; neighbours 8 K at 3.09 Å
O ×1 at 0.0000 0.0000 0.0000; neighbours 8 K at 2.83 Å
O ×2 at 0.5000 0.0000 0.5000; neighbours 8 K at 2.86 Å
Volume 302.4 Å³ per formula unit, formation energy -973 kJ/mol

---

# Relaxed crystal structures (±0.05 eV per atom)

### NpOsO3
Space group Pm-3m (No. 221), 5 atoms in the conventional cell
Cell: a = 3.952 Å
Np ×1 at 0.0000 0.0000 0.0000
Os ×1 at 0.5000 0.5000 0.5000
O ×3 at 0.5000 0.5000 0.0000
Volume 61.7 Å³ per formula unit, formation energy -8.10 eV per formula unit

### Al4FeSi2O12
Space group Cmcm (No. 63), 76 atoms in the conventional cell
Cell: a = 16.669 Å, b = 7.699 Å, c = 5.598 Å
Al ×8 at 0.6744 0.5000 0.5000
Al ×8 at 0.5902 0.7734 0.7500
Fe ×4 at 0.0000 0.8709 0.7500
Si ×8 at 0.8330 0.6320 0.7500
O ×8 at 0.0000 0.7592 0.4725
O ×16 at 0.8387 0.7593 0.5149
O ×8 at 0.9048 0.4991 0.7500
O ×8 at 0.7469 0.5255 0.7500
O ×8 at 0.5939 0.5182 0.7500
Volume 179.6 Å³ per formula unit, formation energy -56.08 eV per formula unit

### Ba3TaN3
Space group P6_3/m (No. 176), 14 atoms in the conventional cell
Cell: a = 8.234 Å, c = 5.773 Å
Ba ×6 at 0.8953 0.6367 0.2500
Ta ×2 at 0.6667 0.3333 0.7500
N ×6 at 0.8710 0.5912 0.7500
Volume 169.5 Å³ per formula unit, formation energy -6.13 eV per formula unit

### Cs2CuAuF6
Space group Fmmm (No. 69), 40 atoms in the conventional cell
Cell: a = 8.273 Å, b = 8.846 Å, c = 9.404 Å
Cs ×8 at 0.7500 0.7500 0.7500
Cu ×4 at 0.5000 0.0000 0.0000
Au ×4 at 0.5000 0.5000 0.0000
F ×8 at 0.0000 0.7294 0.5000
F ×8 at 0.7622 0.0000 0.5000
F ×8 at 0.5000 0.0000 0.8028
Volume 172.0 Å³ per formula unit, formation energy -20.64 eV per formula unit

### La15Ge9O
Space group P6_3mc (No. 186), 50 atoms in the conventional cell
Cell: a = 15.373 Å, c = 6.914 Å
La ×12 at 0.9784 0.6559 0.9828
La ×6 at 0.5873 0.4127 0.7202
La ×6 at 0.9191 0.0809 0.7034
La ×6 at 0.2543 0.7457 0.7695
Ge ×6 at 0.1335 0.8665 0.7636
Ge ×6 at 0.8009 0.1991 0.6897
Ge ×6 at 0.4673 0.5327 0.7497
O ×2 at 0.3333 0.6667 0.9909
Volume 707.5 Å³ per formula unit, formation energy -24.75 eV per formula unit

### CeIr5
Space group F-43m (No. 216), 24 atoms in the conventional cell
Cell: a = 7.364 Å
Ce ×4 at 0.2500 0.2500 0.2500
Ir ×4 at 0.5000 0.5000 0.0000
Ir ×16 at 0.3738 0.6262 0.3738
Volume 99.8 Å³ per formula unit, formation energy -0.50 eV per formula unit

### BaCaYSbO6
Space group F-43m (No. 216), 40 atoms in the conventional cell
Cell: a = 8.293 Å
Ba ×4 at 0.5000 0.5000 0.5000
Ca ×4 at 0.0000 0.5000 0.5000
Y ×4 at 0.7500 0.7500 0.7500
Sb ×4 at 0.7500 0.7500 0.2500
O ×24 at 0.4866 0.2500 0.2500
Volume 142.6 Å³ per formula unit, formation energy -29.56 eV per formula unit

### MgCo2V4O12
Space group C2 (No. 5), 38 atoms in the conventional cell
Cell: a = 10.558 Å, b = 8.515 Å, c = 5.597 Å, β = 111.42 °
Mg ×2 at 0.0000 0.2963 0.5000
V ×4 at 0.7771 0.4007 0.9624
V ×4 at 0.7783 0.6162 0.4303
Co ×2 at 0.0000 0.0858 0.0000
Co ×2 at 0.0000 0.9384 0.5000
O ×4 at 0.6079 0.4195 0.8864
O ×4 at 0.8102 0.2033 0.9441
O ×4 at 0.0938 0.1233 0.3898
O ×4 at 0.8311 0.4955 0.7523
O ×4 at 0.8631 0.4529 0.2900
O ×4 at 0.8689 0.7719 0.5469
Volume 234.2 Å³ per formula unit, formation energy -42.32 eV per formula unit